# Crystal structures (computed, machine-learned potential, ±0.7 kcal/mol per atom)

### LiCrSiO4
Space group P2_1/c (No. 14), 56 atoms in the conventional cell
Cell: a = 5.439 Å, b = 10.345 Å, c = 10.209 Å, β = 91.67 °
Li ×4 at 0.9074 0.1543 0.7273; neighbours 5 O at 2.00–2.33 Å
Li ×4 at 0.6293 0.6195 0.9157; neighbours 4 O at 1.94–2.20 Å
Cr ×4 at 0.8518 0.8752 0.9785; neighbours 6 O at 1.94–2.05 Å
Cr ×4 at 0.6557 0.4152 0.7327; neighbours 6 O at 1.87–2.14 Å
Si ×4 at 0.8892 0.9036 0.6626; neighbours 4 O at 1.60–1.69 Å
Si ×4 at 0.5916 0.1501 0.9285; neighbours 4 O at 1.56–1.66 Å
O ×4 at 0.8636 0.7995 0.5468; neighbours 1 Si at 1.60 Å, 1 Cr at 1.94 Å, 1 Li at 2.00 Å
O ×4 at 0.8847 0.5067 0.8518; neighbours 1 Si at 1.64 Å, 2 Li at 1.94–2.08 Å, 1 Cr at 1.96 Å
O ×4 at 0.9901 0.8369 0.8057; neighbours 1 Si at 1.69 Å, 2 Cr at 1.98–2.14 Å, 1 Li at 2.00 Å
O ×4 at 0.8428 0.0633 0.9324; neighbours 1 Si at 1.63 Å, 2 Cr at 1.98–2.00 Å, 1 Li at 2.33 Å
O ×4 at 0.6474 0.2642 0.8337; neighbours 1 Si at 1.56 Å, 1 Cr at 1.87 Å, 1 Li at 2.14 Å
O ×4 at 0.6371 0.9869 0.6800; neighbours 1 Si at 1.63 Å, 1 Cr at 1.99 Å, 2 Li at 2.20–2.31 Å
O ×4 at 0.6507 0.5705 0.6243; neighbours 1 Si at 1.63 Å, 2 Cr at 1.95 Å
O ×4 at 0.4971 0.3186 0.5784; neighbours 1 Si at 1.66 Å, 2 Cr at 2.04–2.05 Å, 1 Li at 2.17 Å
Volume 71.8 Å³ per formula unit, formation energy -429 kcal/mol

### Li3CrSi6O15
Space group Pnma (No. 62), 100 atoms in the conventional cell
Cell: a = 14.696 Å, b = 7.800 Å, c = 9.703 Å
Li ×4 at 0.9089 0.7500 0.5811; neighbours 5 O at 2.00–2.39 Å
Li ×8 at 0.7572 0.9923 0.0065; neighbours 6 O at 1.95–2.44 Å
Cr ×4 at 0.7452 0.7500 0.7615; neighbours 6 O at 1.93–2.03 Å
Si ×4 at 0.5997 0.2500 0.5293; neighbours 4 O at 1.57–1.63 Å
Si ×4 at 0.4014 0.2500 0.5163; neighbours 4 O at 1.56–1.64 Å
Si ×8 at 0.8954 0.4399 0.7150; neighbours 4 O at 1.59–1.64 Å
Si ×8 at 0.0978 0.0568 0.7013; neighbours 4 O at 1.57–1.67 Å
O ×4 at 0.4974 0.7500 0.5487; neighbours 2 Si at 1.61 Å
O ×4 at 0.6793 0.7500 0.5889; neighbours 1 Si at 1.56 Å, 1 Cr at 1.93 Å, 2 Li at 2.36 Å
O ×4 at 0.3138 0.7500 0.5658; neighbours 1 Si at 1.57 Å, 1 Cr at 1.96 Å, 2 Li at 2.18 Å
O ×8 at 0.6055 0.4136 0.6337; neighbours 2 Si at 1.62 Å, 1 Li at 2.44 Å
O ×8 at 0.3909 0.4156 0.6192; neighbours 2 Si at 1.62–1.64 Å, 1 Li at 2.42 Å
O ×4 at 0.8817 0.2500 0.6485; neighbours 2 Si at 1.63 Å
O ×4 at 0.1026 0.2500 0.6281; neighbours 2 Si at 1.67 Å, 1 Li at 2.04 Å
O ×8 at 0.8238 0.9238 0.6605; neighbours 1 Si at 1.59 Å, 2 Li at 2.00–2.02 Å, 1 Cr at 2.03 Å
O ×8 at 0.1762 0.9373 0.6467; neighbours 1 Si at 1.57 Å, 1 Li at 1.95 Å, 1 Cr at 1.99 Å
O ×8 at 0.9952 0.5145 0.6686; neighbours 2 Si at 1.64 Å, 1 Li at 2.39 Å
Volume 278.1 Å³ per formula unit, formation energy -1703 kcal/mol

### Li2CrSiO4
Space group Pnma (No. 62), 32 atoms in the conventional cell
Cell: a = 10.273 Å, b = 6.488 Å, c = 4.912 Å
Li ×8 at 0.9105 0.5026 0.1844; neighbours 4 O at 1.92–1.98 Å
Cr ×4 at 0.6465 0.7500 0.1953; neighbours 4 O at 2.00–2.14 Å
Si ×4 at 0.8323 0.7500 0.6727; neighbours 4 O at 1.63 Å
O ×8 at 0.9024 0.5413 0.7853; neighbours 1 Si at 1.63 Å, 2 Li at 1.95–1.98 Å, 1 Cr at 2.00 Å
O ×4 at 0.8417 0.7500 0.3417; neighbours 1 Si at 1.63 Å, 2 Li at 1.92 Å, 1 Cr at 2.13 Å
O ×4 at 0.1785 0.7500 0.7358; neighbours 1 Si at 1.64 Å, 2 Li at 1.92 Å, 1 Cr at 2.14 Å
Volume 81.8 Å³ per formula unit, formation energy -468 kcal/mol

---

### Li3CrSi6O15
Space group P2_1/c (No. 14), 100 atoms in the conventional cell
Cell: a = 10.841 Å, b = 9.831 Å, c = 14.309 Å, β = 129.51 °
Li ×4 at 0.9708 0.9996 0.7405; neighbours 5 O at 1.89–2.48 Å
Li ×4 at 0.5065 0.1933 0.0621; neighbours 4 O at 1.88–2.13 Å
Li ×4 at 0.8352 0.2581 0.4426; neighbours 4 O at 1.98–2.14 Å
Cr ×4 at 0.8215 0.2581 0.6624; neighbours 6 O at 1.95–1.99 Å
Si ×4 at 0.1453 0.1966 0.9494; neighbours 4 O at 1.57–1.63 Å
Si ×4 at 0.8836 0.8133 0.8496; neighbours 4 O at 1.59–1.64 Å
Si ×4 at 0.2398 0.0082 0.7226; neighbours 4 O at 1.58–1.65 Å
Si ×4 at 0.7227 0.5012 0.9686; neighbours 4 O at 1.57–1.65 Å
Si ×4 at 0.6111 0.4531 0.4271; neighbours 4 O at 1.58–1.63 Å
Si ×4 at 0.3562 0.9439 0.2711; neighbours 4 O at 1.58–1.65 Å
O ×4 at 0.2951 0.0936 0.0025; neighbours 2 Si at 1.63 Å, 1 Li at 2.11 Å
O ×4 at 0.7693 0.9370 0.7629; neighbours 2 Si at 1.61 Å, 1 Li at 2.48 Å
O ×4 at 0.7920 0.6707 0.7912; neighbours 2 Si at 1.61 Å
O ×4 at 0.2369 0.3409 0.9930; neighbours 2 Si at 1.61 Å
O ×4 at 0.0106 0.1738 0.8098; neighbours 1 Si at 1.57 Å, 1 Li at 1.89 Å, 1 Cr at 1.96 Å
O ×4 at 0.0512 0.8313 0.8799; neighbours 1 Si at 1.59 Å, 1 Cr at 1.96 Å, 2 Li at 2.12–2.29 Å
O ×4 at 0.8648 0.4260 0.7555; neighbours 1 Si at 1.58 Å, 1 Li at 1.89 Å, 1 Cr at 1.98 Å
O ×4 at 0.1980 0.5873 0.9148; neighbours 1 Si at 1.57 Å, 1 Cr at 1.95 Å, 1 Li at 1.96 Å
O ×4 at 0.6269 0.3368 0.5099; neighbours 1 Si at 1.58 Å, 1 Li at 1.90 Å, 1 Cr at 1.99 Å
O ×4 at 0.3294 0.6932 0.8135; neighbours 1 Si at 1.58 Å, 1 Li at 1.88 Å, 1 Cr at 1.98 Å
O ×4 at 0.5306 0.0098 0.3678; neighbours 2 Si at 1.61 Å
O ×4 at 0.4300 0.5119 0.3343; neighbours 2 Si at 1.62 Å, 1 Li at 2.13 Å
O ×4 at 0.2077 0.9502 0.6002; neighbours 2 Si at 1.65 Å, 1 Li at 2.10 Å
O ×4 at 0.6709 0.4025 0.3529; neighbours 2 Si at 1.63–1.65 Å, 1 Li at 1.98 Å
O ×4 at 0.9307 0.8248 0.9832; neighbours 2 Si at 1.63 Å, 1 Li at 2.14 Å
Volume 294.1 Å³ per formula unit, formation energy -1710 kcal/mol

### LiCrSi3O8
Space group P-1 (No. 2), 26 atoms in the conventional cell
Cell: a = 6.934 Å, b = 7.131 Å, c = 7.136 Å, α = 61.12 °, β = 77.30 °, γ = 63.16 °
Li ×2 at 0.1603 0.7765 0.3750; neighbours 4 O at 1.94–2.18 Å
Cr ×2 at 0.8584 0.2076 0.0511; neighbours 6 O at 1.93–2.12 Å
Si ×2 at 0.2536 0.1947 0.2483; neighbours 4 O at 1.58–1.65 Å
Si ×2 at 0.3995 0.4712 0.8065; neighbours 4 O at 1.58–1.68 Å
Si ×2 at 0.2745 0.2059 0.6684; neighbours 4 O at 1.59–1.64 Å
O ×2 at 0.0802 0.1120 0.2407; neighbours 1 Si at 1.58 Å, 1 Cr at 1.93 Å, 1 Li at 1.94 Å
O ×2 at 0.2822 0.4402 0.6514; neighbours 2 Si at 1.64 Å, 1 Li at 2.17 Å
O ×2 at 0.4885 0.9920 0.2604; neighbours 2 Si at 1.59 Å
O ×2 at 0.6470 0.2992 0.8462; neighbours 1 Si at 1.58 Å, 1 Li at 1.95 Å, 1 Cr at 1.97 Å
O ×2 at 0.0892 0.1311 0.8320; neighbours 1 Si at 1.63 Å, 2 Cr at 2.01–2.06 Å, 1 Li at 2.18 Å
O ×2 at 0.2456 0.4341 0.0290; neighbours 2 Si at 1.65–1.68 Å, 1 Cr at 2.12 Å
O ×2 at 0.2029 0.2743 0.4368; neighbours 2 Si at 1.61 Å
O ×2 at 0.3421 0.7413 0.7265; neighbours 1 Si at 1.59 Å, 1 Cr at 1.93 Å
Volume 137.8 Å³ per formula unit, formation energy -864 kcal/mol

### Li2Cr5Si12O30
Space group P1 (No. 1), 98 atoms in the conventional cell
Cell: a = 10.043 Å, b = 10.093 Å, c = 14.376 Å, α = 90.51 °, β = 90.86 °, γ = 119.43 °
Li: neighbours 3 to 4 O at 1.87–2.36 Å
Cr: neighbours 4 to 6 O at 1.96–2.52 Å
Si: neighbours 4 O at 1.57–1.68 Å
O: neighbours 1 to 2 Si at 1.57–1.68 Å, 0 to 2 Cr at 1.96–2.52 Å, 0 to 1 Li at 1.87–2.36 Å
Volume 634.4 Å³ per formula unit, formation energy -3167 kcal/mol